# Relaxed crystal structures (calculated, machine-learned potential, ±4 kJ/mol per atom)

TmI2
Space group P-3m1 (No. 164), 3 atoms in the conventional cell
Cell: a = 4.487 Å, c = 6.926 Å
Tm ×1 at 0.0000 0.0000 0.0000
I ×2 at 0.6667 0.3333 0.7438
Volume 120.7 Å³ per formula unit, formation energy −466 kJ/mol
Same arrangement of atoms: PbI2, PtS2, FeBr2, CdI2

---

UI3
Space group Cmcm (No. 63), 16 atoms in the conventional cell
Cell: a = 4.277 Å, b = 13.985 Å, c = 9.899 Å
U ×4 at 0.0000 0.2409 0.2500
I ×8 at 0.5000 0.3547 0.4351
I ×4 at 0.0000 0.4225 0.7500
Volume 148.0 Å³ per formula unit, formation energy −487 kJ/mol

---

UI4
Space group C2/c (No. 15), 20 atoms in the conventional cell
Cell: a = 8.403 Å, b = 16.883 Å, c = 7.413 Å, β = 124.44 °
U ×4 at 0.0000 0.6729 0.2500
I ×8 at 0.2526 0.4389 0.7420
I ×8 at 0.7498 0.3098 0.2531
Volume 216.8 Å³ per formula unit, formation energy −521 kJ/mol

---

VI
Space group P6_3mc (No. 186), 4 atoms in the conventional cell
Cell: a = 3.685 Å, c = 8.879 Å
V ×2 at 0.3333 0.6667 0.3411
I ×2 at 0.3333 0.6667 0.0339
Volume 52.2 Å³ per formula unit, formation energy 84 kJ/mol
Same arrangement of atoms: CaBr

---

VI2
Space group P-3m1 (No. 164), 3 atoms in the conventional cell
Cell: a = 4.057 Å, c = 6.683 Å
V ×1 at 0.0000 0.0000 0.0000
I ×2 at 0.6667 0.3333 0.7603
Volume 95.3 Å³ per formula unit, formation energy −215 kJ/mol
Same arrangement of atoms: TiBr2, FeBr2, CrTe2, VBr2

---

VI3
Space group P6_3/mmc (No. 194), 8 atoms in the conventional cell
Cell: a = 10.087 Å, c = 3.652 Å
V ×2 at 0.3333 0.6667 0.7500
I ×6 at 0.2138 0.4276 0.2500
Volume 161.0 Å³ per formula unit, formation energy −176 kJ/mol

---

VI3
Space group P2_1/m (No. 11), 8 atoms in the conventional cell
Cell: a = 7.734 Å, b = 3.651 Å, c = 9.650 Å, β = 101.20 °
V ×2 at 0.8031 0.7500 0.2213
I ×2 at 0.7486 0.2500 0.0009
I ×2 at 0.6005 0.2500 0.3379
I ×2 at 0.0672 0.2500 0.3255
Volume 133.7 Å³ per formula unit, formation energy −196 kJ/mol

---

W3I8
Space group P2_1/c (No. 14), 88 atoms in the conventional cell
Cell: a = 15.254 Å, b = 13.973 Å, c = 15.446 Å, β = 104.19 °
W ×4 at 0.6344 0.7793 0.4063
W ×4 at 0.5366 0.6429 0.3418
W ×4 at 0.7008 0.6226 0.3803
W ×4 at 0.2074 0.6621 0.2160
W ×4 at 0.0403 0.6676 0.1708
W ×4 at 0.1322 0.8105 0.1545
I ×4 at 0.5040 0.8118 0.2489
I ×4 at 0.6098 0.5694 0.2091
I ×4 at 0.7674 0.7807 0.3118
I ×4 at 0.4960 0.7365 0.4860
I ×4 at 0.6053 0.4873 0.4477
I ×4 at 0.7571 0.6987 0.5491
I ×4 at 0.6439 0.9677 0.4640
I ×4 at 0.3645 0.5485 0.2873
I ×4 at 0.8641 0.5070 0.4050
I ×4 at 0.1222 0.5211 0.1001
I ×4 at 0.0028 0.7543 0.0049
I ×4 at 0.2659 0.7431 0.0771
I ×4 at 0.1191 0.5980 0.3412
I ×4 at 0.9968 0.8379 0.2421
I ×4 at 0.2592 0.8267 0.3151
I ×4 at 0.8772 0.5763 0.1546
Volume 399.0 Å³ per formula unit, formation energy −115 kJ/mol

---

# Relaxed crystal structures (±0.03 eV/atom)

### WI2
Space group Cmce (No. 64), 72 atoms in the conventional cell
Cell: a = 15.765 Å, b = 12.521 Å, c = 12.528 Å
W ×8 at 0.1193 0.5000 0.0000; neighbours 4 W at 2.66 Å, 5 I at 2.80 Å
W ×8 at 0.5000 0.4346 0.3644; neighbours 4 W at 2.66 Å, 5 I at 2.79–2.88 Å
W ×8 at 0.5000 0.1358 0.0653; neighbours 4 W at 2.66 Å, 5 I at 2.79–2.88 Å
I ×8 at 0.2971 0.5000 0.0000; neighbours 1 W at 2.80 Å
I ×16 at 0.1245 0.5742 0.2105; neighbours 3 W at 2.79 Å
I ×8 at 0.5000 0.3497 0.1503; neighbours 2 W at 2.88 Å
I ×16 at 0.3752 0.7894 0.0740; neighbours 3 W at 2.79 Å
Volume 103.0 Å³ per formula unit, formation energy -0.210 eV/atom

### WI3
Space group P4_12_12 (No. 92), 96 atoms in the conventional cell
Cell: a = 11.876 Å, c = 25.167 Å
W ×8 at 0.8212 0.2181 0.4897; neighbours 2 W at 2.47 Å, 5 I at 2.76–2.78 Å
W ×8 at 0.8217 0.4267 0.4904; neighbours 2 W at 2.45–2.48 Å, 5 I at 2.75–2.90 Å
W ×8 at 0.8354 0.3228 0.5742; neighbours 2 W at 2.45–2.47 Å, 5 I at 2.76–2.90 Å
I ×8 at 0.6487 0.3248 0.4353; neighbours 2 W at 2.76 Å
I ×8 at 0.6708 0.4865 0.5688; neighbours 2 W at 2.76 Å
I ×8 at 0.6709 0.1590 0.5685; neighbours 2 W at 2.76 Å
I ×8 at 0.9765 0.3226 0.4250; neighbours 2 W at 2.76 Å
I ×8 at 0.9954 0.4871 0.5567; neighbours 2 W at 2.75 Å
I ×8 at 0.9942 0.1572 0.5575; neighbours 2 W at 2.76 Å
I ×8 at 0.8150 0.0192 0.4314; neighbours 1 W at 2.78 Å
I ×8 at 0.8209 0.6454 0.4392; neighbours 2 W at 2.90 Å
I ×8 at 0.1387 0.8155 0.6980; neighbours 1 I at 2.73 Å
Volume 147.9 Å³ per formula unit, formation energy -0.099 eV/atom

### YI
Space group P-3m1 (No. 164), 4 atoms in the conventional cell
Cell: a = 3.901 Å, c = 10.506 Å
Y ×2 at 0.6667 0.3333 0.6332; neighbours 3 I at 3.10 Å
I ×2 at 0.3333 0.6667 0.8354; neighbours 3 Y at 3.10 Å
Volume 69.2 Å³ per formula unit, formation energy -1.005 eV/atom
Same arrangement of atoms: GdBr, ZrCl, ZrBr

### YbI2
Space group P-3m1 (No. 164), 3 atoms in the conventional cell
Cell: a = 4.479 Å, c = 6.916 Å
Yb ×1 at 0.0000 0.0000 0.5000; neighbours 6 I at 3.13 Å
I ×2 at 0.3333 0.6667 0.2441; neighbours 3 Yb at 3.13 Å
Volume 120.1 Å³ per formula unit, formation energy -1.790 eV/atom
Same arrangement of atoms: ZrS2, CoI2, MgCl2, CoO2

### ZnI2
Space group P-4m2 (No. 115), 3 atoms in the conventional cell
Cell: a = 4.131 Å, c = 6.247 Å
Zn ×1 at 0.5000 0.5000 0.5000; neighbours 4 I at 2.62 Å
I ×2 at 0.0000 0.5000 0.2421; neighbours 2 Zn at 2.62 Å
Volume 106.6 Å³ per formula unit, formation energy -0.746 eV/atom

### Zr5I18
Space group P1 (No. 1), 69 atoms in the conventional cell
Cell: a = 7.172 Å, b = 9.714 Å, c = 40.831 Å, α = 90.22 °, β = 94.91 °, γ = 111.25 °
Zr: neighbours 6 I at 2.65–3.13 Å
I: neighbours 1 to 2 Zr at 2.65–3.13 Å, 0 to 1 I at 3.31 Å
Volume 879.9 Å³ per formula unit, formation energy -1.017 eV/atom